## Crystal structures (computed, machine-learned potential, ±3 kJ/mol per atom)

Na10Mg3Sn5P12O48
Space group P1 (No. 1), 234 atoms in the conventional cell
Cell: a = 8.767 Å, b = 15.163 Å, c = 21.714 Å, α = 90.06 °, β = 90.01 °, γ = 90.01 °
Na: neighbours 6 to 9 O at 2.27–3.05 Å
Mg: neighbours 6 O at 1.94–2.18 Å
Sn: neighbours 6 O at 1.97–2.09 Å
P: neighbours 4 O at 1.48–1.58 Å
O: neighbours 1 P at 1.48–1.58 Å, 0 to 1 Sn at 1.97–2.09 Å, 0 to 1 Mg at 1.94–2.18 Å, 0 to 3 Na at 2.27–3.05 Å
Volume 962.2 Å³ per formula unit, formation energy -19004 kJ/mol

Na2SrMgP2O8
Space group C2/c (No. 15), 56 atoms in the conventional cell
Cell: a = 9.024 Å, b = 5.276 Å, c = 13.418 Å, β = 90.03 °
Na ×8 at 0.3325 0.5240 0.4111; neighbours 9 O at 2.26–2.86 Å
Sr ×4 at 0.5000 0.0599 0.2500; neighbours 10 O at 2.56–2.99 Å
Mg ×4 at 0.5000 0.0000 0.0000; neighbours 6 O at 2.04–2.07 Å
P ×8 at 0.3327 0.5204 0.1330; neighbours 4 O at 1.52–1.55 Å
O ×8 at 0.3237 0.0663 0.4089; neighbours 1 P at 1.54 Å, 1 Mg at 2.04 Å, 3 Na at 2.42–2.86 Å, 1 Sr at 2.66 Å
O ×8 at 0.3270 0.4667 0.2439; neighbours 1 P at 1.52 Å, 1 Na at 2.26 Å, 2 Sr at 2.65–2.99 Å
O ×8 at 0.9294 0.2536 0.1098; neighbours 1 P at 1.54 Å, 1 Mg at 2.07 Å, 2 Na at 2.48–2.77 Å, 1 Sr at 2.56 Å
O ×8 at 0.3984 0.2877 0.0788; neighbours 1 P at 1.55 Å, 1 Mg at 2.06 Å, 3 Na at 2.51–2.73 Å, 1 Sr at 2.75 Å
Volume 159.7 Å³ per formula unit, formation energy -3970 kJ/mol

Na2SrMgP2O8
Space group P2_1/c (No. 14), 56 atoms in the conventional cell
Cell: a = 13.393 Å, b = 5.228 Å, c = 9.124 Å, β = 90.03 °
Na ×4 at 0.0884 0.9869 0.6776; neighbours 9 O at 2.26–2.94 Å
Na ×4 at 0.5884 0.9881 0.6541; neighbours 9 O at 2.27–2.92 Å
Sr ×4 at 0.2498 0.4585 0.5320; neighbours 10 O at 2.55–2.93 Å
Mg ×2 at 0.5000 0.5000 0.5000; neighbours 6 O at 2.00–2.10 Å
Mg ×2 at 0.0000 0.5000 0.5000; neighbours 6 O at 2.04–2.07 Å
P ×4 at 0.3668 0.9773 0.6778; neighbours 4 O at 1.52–1.55 Å
P ×4 at 0.8672 0.0101 0.6555; neighbours 4 O at 1.52–1.55 Å
O ×4 at 0.2559 0.9824 0.6451; neighbours 1 P at 1.52 Å, 1 Na at 2.26 Å, 2 Sr at 2.70–2.93 Å
O ×4 at 0.3885 0.9968 0.8431; neighbours 1 P at 1.54 Å, 1 Mg at 2.07 Å, 1 Sr at 2.55 Å, 2 Na at 2.59–2.68 Å
O ×4 at 0.4194 0.2004 0.5976; neighbours 1 P at 1.55 Å, 1 Mg at 2.10 Å, 3 Na at 2.50–2.72 Å, 1 Sr at 2.71 Å
O ×4 at 0.4122 0.7259 0.6214; neighbours 1 P at 1.54 Å, 1 Mg at 2.00 Å, 3 Na at 2.40–2.92 Å, 1 Sr at 2.71 Å
O ×4 at 0.7568 0.9609 0.6797; neighbours 1 P at 1.52 Å, 1 Na at 2.27 Å, 2 Sr at 2.63–2.92 Å
O ×4 at 0.9217 0.0023 0.8048; neighbours 1 P at 1.55 Å, 1 Mg at 2.07 Å, 3 Na at 2.52–2.70 Å, 1 Sr at 2.75 Å
O ×4 at 0.8872 0.2731 0.5856; neighbours 1 P at 1.54 Å, 1 Mg at 2.07 Å, 2 Na at 2.45–2.78 Å, 1 Sr at 2.55 Å
O ×4 at 0.9117 0.8017 0.5559; neighbours 1 P at 1.54 Å, 1 Mg at 2.04 Å, 3 Na at 2.40–2.94 Å, 1 Sr at 2.68 Å
Volume 159.7 Å³ per formula unit, formation energy -3971 kJ/mol

---

## Crystal structure (±0.03 eV/atom)

### NaMgTa3P6O24
Space group P3 (No. 143), 105 atoms in the conventional cell
Cell: a = 8.643 Å, c = 22.120 Å
Na ×1 at 0.0000 0.0000 0.9892; neighbours 6 O at 2.24–2.83 Å
Na ×1 at 0.6667 0.3333 0.8413; neighbours 6 O at 2.31–2.77 Å
Na ×1 at 0.6667 0.3333 0.3397; neighbours 6 O at 2.30–2.57 Å
Mg ×1 at 0.0000 0.0000 0.8581; neighbours 6 O at 2.04–2.06 Å
Mg ×1 at 0.6667 0.3333 0.9738; neighbours 6 O at 2.02–2.06 Å
Mg ×1 at 0.6667 0.3333 0.4768; neighbours 6 O at 2.00–2.10 Å
Ta ×1 at 0.0000 0.0000 0.3643; neighbours 6 O at 1.90–2.03 Å
Ta ×1 at 0.0000 0.0000 0.6469; neighbours 6 O at 1.94 Å
Ta ×1 at 0.0000 0.0000 0.1431; neighbours 6 O at 1.91–1.99 Å
Ta ×1 at 0.6667 0.3333 0.6866; neighbours 6 O at 1.94–1.97 Å
Ta ×1 at 0.6667 0.3333 0.1863; neighbours 6 O at 1.90–2.04 Å
Ta ×1 at 0.3333 0.6667 0.0195; neighbours 6 O at 1.88–2.05 Å
Ta ×1 at 0.3333 0.6667 0.5263; neighbours 6 O at 1.90–2.01 Å
Ta ×1 at 0.3333 0.6667 0.3079; neighbours 6 O at 1.92–1.98 Å
Ta ×1 at 0.3333 0.6667 0.8113; neighbours 6 O at 1.92–1.99 Å
P ×3 at 0.2887 0.0072 0.2526; neighbours 4 O at 1.52 Å
P ×3 at 0.2869 0.2830 0.7537; neighbours 4 O at 1.47–1.56 Å
P ×3 at 0.9450 0.3245 0.5788; neighbours 4 O at 1.47–1.57 Å
P ×3 at 0.9533 0.6175 0.0810; neighbours 4 O at 1.46–1.59 Å
P ×3 at 0.6281 0.6670 0.9163; neighbours 4 O at 1.48–1.60 Å
P ×3 at 0.6138 0.9563 0.4155; neighbours 4 O at 1.48–1.56 Å
O ×3 at 0.1975 0.0261 0.3086; neighbours 1 P at 1.52 Å, 1 Ta at 2.03 Å
O ×3 at 0.2161 0.1713 0.8081; neighbours 1 P at 1.47 Å, 1 Mg at 2.04 Å
O ×3 at 0.8028 0.9741 0.6965; neighbours 1 P at 1.55 Å, 1 Ta at 1.94 Å
O ×3 at 0.8087 0.8225 0.1968; neighbours 1 P at 1.52 Å, 1 Ta at 1.99 Å
O ×3 at 0.8649 0.3647 0.6346; neighbours 1 P at 1.54 Å, 1 Ta at 1.97 Å
O ×3 at 0.8626 0.5081 0.1409; neighbours 1 P at 1.59 Å, 1 Ta at 1.90 Å
O ×3 at 0.4565 0.2905 0.0289; neighbours 1 P at 1.46 Å, 1 Mg at 2.06 Å
O ×3 at 0.4495 0.1626 0.5233; neighbours 1 P at 1.47 Å, 1 Mg at 2.00 Å
O ×3 at 0.5200 0.6737 0.9738; neighbours 1 P at 1.60 Å, 1 Ta at 1.88 Å
O ×3 at 0.5255 0.8390 0.4700; neighbours 1 P at 1.51 Å, 1 Ta at 2.01 Å
O ×3 at 0.1484 0.6611 0.3578; neighbours 1 P at 1.56 Å, 1 Ta at 1.92 Å
O ×3 at 0.1495 0.4865 0.8612; neighbours 1 P at 1.56 Å, 1 Ta at 1.92 Å
O ×3 at 0.0277 0.8291 0.4096; neighbours 1 P at 1.56 Å, 1 Ta at 1.90 Å
O ×3 at 0.0347 0.1982 0.9178; neighbours 1 P at 1.48 Å, 1 Mg at 2.06 Å, 1 Na at 2.24 Å
O ×3 at 0.9783 0.1715 0.5951; neighbours 1 P at 1.53 Å, 1 Ta at 1.96 Å
O ×3 at 0.9834 0.8089 0.0953; neighbours 1 P at 1.57 Å, 1 Ta at 1.91 Å, 1 Na at 2.83 Å
O ×3 at 0.6910 0.1659 0.7382; neighbours 1 P at 1.56 Å, 1 Ta at 1.94 Å, 1 Na at 2.77 Å
O ×3 at 0.7000 0.5263 0.2468; neighbours 1 P at 1.53 Å, 1 Ta at 2.04 Å, 1 Na at 2.57 Å
O ×3 at 0.6283 0.4952 0.9172; neighbours 1 P at 1.49 Å, 1 Mg at 2.02 Å, 1 Na at 2.31 Å
O ×3 at 0.6271 0.1332 0.4147; neighbours 1 P at 1.48 Å, 1 Mg at 2.10 Å, 1 Na at 2.30 Å
O ×3 at 0.3634 0.5000 0.0784; neighbours 1 P at 1.51 Å, 1 Ta at 2.05 Å
O ×3 at 0.3578 0.8650 0.5714; neighbours 1 P at 1.57 Å, 1 Ta at 1.90 Å
O ×3 at 0.3123 0.8438 0.2572; neighbours 1 P at 1.53 Å, 1 Ta at 1.98 Å
O ×3 at 0.3140 0.4719 0.7584; neighbours 1 P at 1.53 Å, 1 Ta at 1.99 Å
Volume 477.0 Å³ per formula unit, formation energy -2.771 eV/atom